# U2Te3 polymorphs (calculated, ±3 kJ/mol)

A) Pnma, 153.8 Å³ per formula unit, energy above the lowest 0.0 kJ/mol; a = 12.084 Å, b = 4.324 Å, c = 11.778 Å
   U (0.516, 0.250, 0.312): 7 Te at 3.12–3.19 Å, 6 U at 4.26–4.65 Å
   U (0.198, 0.250, 0.499): 8 Te at 3.16–3.63 Å, 6 U at 4.26–4.65 Å
   Te (0.619, 0.250, 0.557): 5 U at 3.12–3.16 Å
   Te (0.225, 0.750, 0.701): 5 U at 3.13–3.63 Å
   Te (0.955, 0.250, 0.622): 5 U at 3.12–3.27 Å

B) I-42d, 151.7 Å³ per formula unit, energy above the lowest 12.3 kJ/mol; a = 9.292 Å, c = 28.112 Å
   U (0.245, 0.127, 0.710): 8 Te at 3.13–3.33 Å, 7 U at 4.29–4.46 Å
   U (0.500, 0.500, 0.668): 8 Te at 3.13–3.32 Å, 8 U at 4.29–4.46 Å
   U (0.120, 0.750, 0.625): 8 Te at 3.14–3.34 Å, 6 U at 4.30–4.40 Å
   Te (0.575, 0.172, 0.682): 6 U at 3.15–3.34 Å
   Te (0.823, 0.575, 0.648): 5 U at 3.13–3.32 Å
   Te (0.079, 0.678, 0.516): 5 U at 3.13–3.30 Å

* * *

# UTeSe polymorphs (±7 meV/atom)

1) Pnma, 82.0 Å³ per formula unit, energy above the lowest 98 meV/atom; a = 7.534 Å, b = 3.984 Å, c = 10.925 Å
   U (0.323, 0.750, 0.825): 4 Se at 2.86–2.94 Å, 4 Te at 3.10–3.23 Å
   Te (0.199, 0.750, 0.541): 4 U at 3.10–3.23 Å
   Se (0.960, 0.750, 0.211): 4 U at 2.86–2.94 Å
2) P6_3/mmc, 73.8 Å³ per formula unit, energy above the lowest 172 meV/atom; a = 5.360 Å, c = 5.934 Å
   U (0.333, 0.667, 0.250): 5 Se at 2.97–3.09 Å, 6 Te at 3.43 Å
   Te (0.000, 0.000, 0.000): 2 Te at 2.97 Å, 6 U at 3.43 Å
   Se (0.333, 0.667, 0.750): 5 U at 2.97–3.09 Å
3) Pnma, 77.2 Å³ per formula unit, energy above the lowest 0 meV/atom; a = 7.794 Å, b = 4.344 Å, c = 9.119 Å
   U (0.278, 0.250, 0.130): 4 Se at 2.89–2.94 Å, 5 Te at 3.25 Å
   Te (0.031, 0.250, 0.841): 5 U at 3.25 Å
   Se (0.145, 0.250, 0.431): 4 U at 2.89–2.94 Å
4) Pnma, 74.7 Å³ per formula unit, energy above the lowest 170 meV/atom; a = 7.463 Å, b = 3.744 Å, c = 10.691 Å
   U (0.626, 0.250, 0.771): 4 Se at 2.95–3.01 Å, 5 Te at 3.16–3.33 Å
   Te (0.643, 0.250, 0.082): 5 U at 3.16–3.33 Å
   Se (0.608, 0.250, 0.376): 4 U at 2.95–3.01 Å

* * *

# Relaxed crystal structure (±4 kJ/mol per atom)

### UTeSe
Space group Pnma (No. 62), 12 atoms in the conventional cell
Cell: a = 7.463 Å, b = 3.744 Å, c = 10.691 Å
U ×4; neighbours 4 Se at 2.95–3.01 Å, 5 Te at 3.16–3.33 Å
Te ×4; neighbours 5 U at 3.16–3.33 Å
Se ×4; neighbours 4 U at 2.95–3.01 Å
Volume 74.7 Å³ per formula unit, formation energy -345 kJ/mol

* * *

# Mixtures of solids and their lowest-energy products at 0 K

2 UTe3 + Os ⟶ OsTe2 + 2 UTe2   -0.18 ± 0.3 eV
Zr3N4 + Pm ⟶ PmN + 3 ZrN   -2.84 ± 0.7 eV
TcS2 + 4 Rb ⟶ Tc + 2 Rb2S   -5.20 ± 0.2 eV